Crystal structures (calculated, from a machine-learned potential, ±5 kJ/mol per atom)

LiMnF4
Space group P2_1/c (No. 14), 24 atoms in the conventional cell
Cell: a = 5.626 Å, b = 4.834 Å, c = 10.707 Å, β = 91.18 °
Li ×4 at 0.2560 0.8715 0.5681; neighbours 4 F at 1.79–1.94 Å
Mn ×4 at 0.7505 0.9298 0.7422; neighbours 6 F at 1.80–2.17 Å
F ×4 at 0.7571 0.1269 0.5995; neighbours 1 Li at 1.79 Å, 1 Mn at 1.80 Å
F ×4 at 0.2550 0.2342 0.6152; neighbours 1 Mn at 1.80 Å, 1 Li at 1.82 Å
F ×4 at 0.5014 0.7122 0.6746; neighbours 2 Mn at 1.88–2.17 Å, 1 Li at 1.93 Å
F ×4 at 0.0375 0.6897 0.6790; neighbours 2 Mn at 1.92–2.11 Å, 1 Li at 1.94 Å
Volume 72.8 Å³ per formula unit, formation energy -1663 kJ/mol

Mg6CeNi
Space group Amm2 (No. 38), 16 atoms in the conventional cell
Cell: a = 4.719 Å, b = 6.133 Å, c = 12.586 Å
Ce ×2 at 0.5000 0.5000 0.7110; neighbours 2 Ni at 3.11 Å, 14 Mg at 3.13–4.05 Å, 2 Ce at 4.72 Å
Mg ×4 at 0.0000 0.7483 0.5572; neighbours 1 Ni at 2.80 Å, 8 Mg at 2.87–3.52 Å, 2 Ce at 3.41 Å
Mg ×2 at 0.0000 0.0000 0.8050; neighbours 10 Mg at 3.13–3.52 Å, 2 Ni at 3.18 Å, 4 Ce at 4.05 Å
Mg ×4 at 0.5000 0.2512 0.9279; neighbours 7 Mg at 2.87–3.21 Å, 2 Ni at 2.90 Å, 2 Ce at 3.13–3.88 Å
Mg ×2 at 0.5000 0.0000 0.6415; neighbours 8 Mg at 3.01–3.13 Å, 2 Ce at 3.19 Å
Ni ×2 at 0.0000 0.5000 0.8718; neighbours 8 Mg at 2.80–3.18 Å, 2 Ce at 3.11 Å
Volume 182.1 Å³ per formula unit, formation energy 31 kJ/mol

Li5Co8O16
Space group P1 (No. 1), 58 atoms in the conventional cell
Cell: a = 5.565 Å, b = 9.638 Å, c = 9.700 Å, α = 86.27 °, β = 82.52 °, γ = 89.98 °
Li ×1 at 0.0619 0.5520 0.7421; neighbours 5 O at 1.96–2.14 Å
Li ×1 at 0.0569 0.9995 0.7470; neighbours 6 O at 2.01–2.34 Å
Li ×1 at 0.1762 0.7327 0.2537; neighbours 6 O at 2.05–2.27 Å
Li ×1 at 0.3946 0.9961 0.2571; neighbours 6 O at 1.94–2.46 Å
Li ×1 at 0.3140 0.2775 0.7464; neighbours 6 O at 2.08–2.30 Å
Li ×1 at 0.5690 0.9926 0.7443; neighbours 6 O at 1.98–2.38 Å
Li ×1 at 0.6762 0.2321 0.2561; neighbours 6 O at 2.08–2.24 Å
Li ×1 at 0.6786 0.7287 0.2533; neighbours 6 O at 2.08–2.23 Å
Li ×1 at 0.5659 0.5562 0.7449; neighbours 5 O at 1.96–2.18 Å
Li ×1 at 0.9739 0.4580 0.2562; neighbours 6 O at 1.96–2.34 Å
Co ×1 at 0.0034 0.9925 0.0084; neighbours 6 O at 1.86–1.92 Å
Co ×1 at 0.0073 0.4926 0.9994; neighbours 6 O at 1.87–1.91 Å
Co ×1 at 0.2535 0.2433 0.0095; neighbours 6 O at 1.86–1.92 Å
Co ×1 at 0.1191 0.8794 0.4992; neighbours 6 O at 1.87–1.92 Å
Co ×1 at 0.1199 0.3803 0.5017; neighbours 6 O at 1.88–1.91 Å
Co ×1 at 0.2590 0.7456 0.9934; neighbours 6 O at 1.86–1.93 Å
Co ×1 at 0.3690 0.1309 0.5004; neighbours 6 O at 1.85–1.89 Å
Co ×1 at 0.5047 0.4924 0.0062; neighbours 6 O at 1.87–1.92 Å
Co ×1 at 0.5075 0.9924 0.0013; neighbours 6 O at 1.87–1.90 Å
Co ×1 at 0.3712 0.6300 0.4960; neighbours 6 O at 1.87–1.91 Å
Co ×1 at 0.7590 0.2425 0.9937; neighbours 6 O at 1.87–1.91 Å
Co ×1 at 0.7578 0.7450 0.9919; neighbours 6 O at 1.86–1.92 Å
Co ×1 at 0.6207 0.8803 0.4969; neighbours 6 O at 1.88–1.91 Å
Co ×1 at 0.6202 0.3813 0.5033; neighbours 6 O at 1.87–1.91 Å
Co ×1 at 0.8697 0.1310 0.4996; neighbours 6 O at 1.88–1.90 Å
Co ×1 at 0.8706 0.6304 0.4989; neighbours 6 O at 1.86–1.88 Å
O ×1 at 0.0375 0.3330 0.8985; neighbours 3 Co at 1.87–1.89 Å, 1 Li at 2.08 Å
O ×1 at 0.0990 0.2057 0.6045; neighbours 3 Co at 1.87–1.90 Å, 2 Li at 2.09–2.34 Å
O ×1 at 0.1399 0.5534 0.3941; neighbours 3 Co at 1.88–1.90 Å, 2 Li at 1.99–2.12 Å
O ×1 at 0.2287 0.4055 0.1048; neighbours 3 Co at 1.86 Å, 1 Li at 1.99 Å
O ×1 at 0.1439 0.0536 0.4004; neighbours 3 Co at 1.86 Å, 1 Li at 1.94 Å
O ×1 at 0.2360 0.9013 0.1058; neighbours 3 Co at 1.88–1.91 Å, 2 Li at 2.07–2.09 Å
O ×1 at 0.0986 0.7049 0.5979; neighbours 3 Co at 1.86–1.88 Å, 1 Li at 1.96 Å
O ×1 at 0.0305 0.8384 0.8980; neighbours 3 Co at 1.86–1.88 Å, 1 Li at 2.06 Å
O ×1 at 0.4892 0.1523 0.1061; neighbours 3 Co at 1.89–1.91 Å, 2 Li at 2.05–2.08 Å
O ×1 at 0.3445 0.4591 0.6080; neighbours 3 Co at 1.91 Å, 3 Li at 2.13–2.18 Å
O ×1 at 0.3960 0.3033 0.4027; neighbours 3 Co at 1.85–1.88 Å, 1 Li at 2.11 Å
O ×1 at 0.4845 0.6582 0.1001; neighbours 3 Co at 1.89 Å, 2 Li at 2.09–2.27 Å
O ×1 at 0.2823 0.5823 0.8957; neighbours 3 Co at 1.89–1.91 Å, 2 Li at 2.04–2.08 Å
O ×1 at 0.3943 0.8044 0.3894; neighbours 3 Co at 1.91 Å, 3 Li at 2.05–2.18 Å
O ×1 at 0.3465 0.9574 0.6031; neighbours 3 Co at 1.89–1.91 Å, 2 Li at 2.01–2.05 Å
O ×1 at 0.2772 0.0843 0.8993; neighbours 3 Co at 1.90–1.92 Å, 3 Li at 2.23–2.30 Å
O ×1 at 0.6390 0.0566 0.3954; neighbours 3 Co at 1.87–1.90 Å, 2 Li at 2.09–2.14 Å
O ×1 at 0.7290 0.8990 0.1030; neighbours 3 Co at 1.87 Å, 2 Li at 2.12–2.46 Å
O ×1 at 0.7380 0.3994 0.1029; neighbours 3 Co at 1.88 Å, 2 Li at 2.12–2.21 Å
O ×1 at 0.5972 0.7063 0.5967; neighbours 3 Co at 1.86–1.88 Å, 1 Li at 1.96 Å
O ×1 at 0.5299 0.8370 0.8950; neighbours 3 Co at 1.86 Å, 1 Li at 2.02 Å
O ×1 at 0.5925 0.2057 0.6048; neighbours 3 Co at 1.88–1.90 Å, 2 Li at 2.08–2.38 Å
O ×1 at 0.5212 0.3341 0.9015; neighbours 3 Co at 1.88 Å, 1 Li at 2.11 Å
O ×1 at 0.6494 0.5534 0.3952; neighbours 3 Co at 1.87–1.90 Å, 2 Li at 2.10–2.34 Å
O ×1 at 0.9757 0.1552 0.1027; neighbours 3 Co at 1.86 Å, 1 Li at 2.24 Å
O ×1 at 0.7822 0.0781 0.8968; neighbours 3 Co at 1.88–1.90 Å, 2 Li at 2.14–2.21 Å
O ×1 at 0.8891 0.3058 0.3989; neighbours 3 Co at 1.87–1.89 Å, 2 Li at 1.96–2.09 Å
O ×1 at 0.9822 0.6553 0.1025; neighbours 3 Co at 1.91–1.93 Å, 3 Li at 2.10–2.34 Å
O ×1 at 0.8457 0.9577 0.6016; neighbours 3 Co at 1.88 Å, 2 Li at 1.98–2.01 Å
O ×1 at 0.8478 0.4614 0.6058; neighbours 3 Co at 1.87–1.90 Å, 2 Li at 2.12–2.17 Å
O ×1 at 0.7782 0.5809 0.8944; neighbours 3 Co at 1.89–1.92 Å, 2 Li at 2.01–2.05 Å
O ×1 at 0.8945 0.8014 0.3932; neighbours 3 Co at 1.88–1.90 Å, 2 Li at 2.07 Å
Volume 257.4 Å³ per formula unit, formation energy -4236 kJ/mol

HgCN2
Space group Pbca (No. 61), 32 atoms in the conventional cell
Cell: a = 6.481 Å, b = 6.863 Å, c = 10.462 Å
Hg ×8 at 0.1499 0.7992 0.1256; neighbours 4 N at 2.05–2.79 Å
C ×8 at 0.6649 0.9037 0.1159; neighbours 2 N at 1.23 Å
N ×8 at 0.9282 0.0481 0.7131; neighbours 1 C at 1.23 Å, 1 Hg at 2.05 Å
N ×8 at 0.7358 0.1270 0.5176; neighbours 1 C at 1.23 Å, 3 Hg at 2.05–2.79 Å
Volume 58.2 Å³ per formula unit, formation energy 199 kJ/mol